# Crystal structures (computed, ±5 kJ/mol per atom)

LiMg3
Space group P6_3/mmc (No. 194), 8 atoms in the conventional cell
Cell: a = 6.311 Å, c = 5.038 Å
Li ×2 at 0.6667 0.3333 0.7500; neighbours 12 Mg at 3.10–3.16 Å
Mg ×6 at 0.1684 0.3368 0.7500; neighbours 4 Li at 3.10–3.16 Å, 8 Mg at 3.12–3.19 Å
Volume 86.9 Å³ per formula unit, formation energy -11 kJ/mol

---

LiMg
Space group Pm-3m (No. 221), 2 atoms in the conventional cell
Cell: a = 3.430 Å
Li ×1 at 0.5000 0.5000 0.5000; neighbours 8 Mg at 2.97 Å
Mg ×1 at 0.0000 0.0000 0.0000; neighbours 8 Li at 2.97 Å, 6 Mg at 3.43 Å
Volume 40.4 Å³ per formula unit, formation energy -10 kJ/mol

---

LiMg
Space group C2/m (No. 12), 8 atoms in the conventional cell
Cell: a = 10.900 Å, b = 3.408 Å, c = 4.907 Å, β = 116.54 °
Li ×4 at 0.6326 0.0000 0.3830; neighbours 2 Li at 2.85 Å, 6 Mg at 2.97–2.99 Å
Mg ×4 at 0.8831 0.0000 0.1331; neighbours 6 Li at 2.97–2.99 Å, 6 Mg at 3.11–3.41 Å
Volume 40.8 Å³ per formula unit, formation energy -10 kJ/mol